# Relaxed crystal structure (computed, ±0.03 eV per atom)

### KNa2Zn3P3O12
Space group P6_3 (No. 173), 168 atoms in the conventional cell
Cell: a = 17.569 Å, c = 8.107 Å
K ×2 at 0.0000 0.0000 0.8371; neighbours 12 O at 2.67–3.28 Å
K ×6 at 0.5014 0.5024 0.8287; neighbours 12 O at 2.66–3.37 Å
Na ×6 at 0.1543 0.8303 0.3031; neighbours 6 O at 2.33–2.72 Å
Na ×6 at 0.3379 0.1788 0.3650; neighbours 6 O at 2.34–2.81 Å
Na ×2 at 0.6667 0.3333 0.8695; neighbours 6 O at 2.46–2.52 Å
Na ×2 at 0.6667 0.3333 0.3032; neighbours 6 O at 2.35–2.56 Å
Zn ×6 at 0.1719 0.0091 0.5005; neighbours 4 O at 1.93–1.97 Å
Zn ×6 at 0.3354 0.3305 0.6679; neighbours 4 O at 1.94–1.96 Å
Zn ×6 at 0.3379 0.8300 0.6626; neighbours 4 O at 1.92–1.97 Å
Zn ×6 at 0.4949 0.1650 0.6630; neighbours 4 O at 1.92–1.96 Å
P ×6 at 0.1732 0.0133 0.1045; neighbours 4 O at 1.53 Å
P ×6 at 0.3388 0.3281 0.0609; neighbours 4 O at 1.53 Å
P ×6 at 0.5115 0.3409 0.5579; neighbours 4 O at 1.53 Å
P ×6 at 0.4880 0.1604 0.0556; neighbours 4 O at 1.53 Å
O ×6 at 0.2591 0.2167 0.5680; neighbours 1 P at 1.54 Å, 1 Zn at 1.94 Å, 2 Na at 2.45–2.72 Å
O ×6 at 0.5723 0.4537 0.0664; neighbours 1 P at 1.53 Å, 1 Zn at 1.93 Å, 2 K at 2.66–2.79 Å
O ×6 at 0.0565 0.8553 0.7753; neighbours 1 P at 1.54 Å, 1 Zn at 1.97 Å, 1 Na at 2.40 Å, 1 K at 3.20 Å
O ×6 at 0.2846 0.0447 0.6005; neighbours 1 P at 1.54 Å, 1 Zn at 1.93 Å, 2 Na at 2.36–2.81 Å
O ×6 at 0.4540 0.2408 0.5794; neighbours 1 P at 1.54 Å, 1 Zn at 1.92 Å, 2 Na at 2.48–2.71 Å
O ×6 at 0.2020 0.0872 0.9762; neighbours 1 P at 1.54 Å, 1 Zn at 1.94 Å, 1 Na at 2.33 Å, 1 K at 3.28 Å
O ×6 at 0.4521 0.3814 0.5730; neighbours 1 P at 1.53 Å, 1 Zn at 1.94 Å, 2 K at 2.66–2.78 Å
O ×6 at 0.6209 0.5719 0.5642; neighbours 1 P at 1.53 Å, 1 Zn at 1.94 Å, 2 K at 2.68–2.82 Å
O ×6 at 0.0731 0.9532 0.0981; neighbours 1 P at 1.53 Å, 1 Zn at 1.94 Å, 2 K at 2.67–2.80 Å
O ×6 at 0.5471 0.2602 0.0827; neighbours 1 P at 1.54 Å, 1 Zn at 1.92 Å, 2 Na at 2.52–2.56 Å
O ×6 at 0.5852 0.3805 0.6886; neighbours 1 P at 1.54 Å, 1 Zn at 1.95 Å, 1 Na at 2.46 Å, 1 K at 3.35 Å
O ×6 at 0.3847 0.2999 0.1891; neighbours 1 P at 1.54 Å, 1 Zn at 1.93 Å, 1 Na at 2.34 Å, 1 K at 3.22 Å
O ×6 at 0.5563 0.3630 0.3881; neighbours 1 P at 1.54 Å, 1 Zn at 1.97 Å, 1 Na at 2.35 Å, 1 K at 3.04 Å
O ×6 at 0.3519 0.2979 0.8907; neighbours 1 P at 1.54 Å, 1 Zn at 1.96 Å, 1 Na at 2.42 Å, 1 K at 3.26 Å
O ×6 at 0.4144 0.1205 0.1862; neighbours 1 P at 1.54 Å, 1 Zn at 1.95 Å, 1 Na at 2.52 Å, 1 K at 3.37 Å
O ×6 at 0.4441 0.1410 0.8856; neighbours 1 P at 1.53 Å, 1 Zn at 1.96 Å, 1 Na at 2.33 Å, 1 K at 3.11 Å
Volume 270.9 Å³ per formula unit, formation energy -51.38 eV per formula unit